## Polymorphs of Li3W2P3O12 (computed, ±3 kcal/mol)

a) P2_1/c, 239.0 Å³ per formula unit, relative energy 7.1 kcal/mol
   Li: 4 to 5 O at 1.88–2.29 Å
   P: 4 O at 1.49–1.56 Å
   W: 6 O at 2.06–2.16 Å
   O: 1 P at 1.49–1.56 Å, 0 to 2 Li at 1.88–2.29 Å, 1 W at 2.06–2.16 Å
b) P2_1/c, 233.1 Å³ per formula unit, relative energy 5.3 kcal/mol
   Li: 4 O at 1.90–2.14 Å
   P: 4 O at 1.49–1.56 Å
   W: 6 O at 2.04–2.16 Å
   O: 1 P at 1.49–1.56 Å, 0 to 2 Li at 1.90–2.14 Å, 1 W at 2.04–2.16 Å
c) P2_1/c, 227.8 Å³ per formula unit, relative energy 3.6 kcal/mol
   Li: 4 to 5 O at 1.93–2.46 Å
   P: 4 O at 1.50–1.56 Å
   W: 6 O at 2.05–2.15 Å
   O: 1 P at 1.50–1.56 Å, 0 to 2 Li at 1.93–2.46 Å, 1 W at 2.05–2.15 Å
d) R-3, 237.6 Å³ per formula unit, relative energy 0.0 kcal/mol
   Li: 4 O at 1.91–2.08 Å
   P: 4 O at 1.49–1.57 Å
   W: 6 O at 2.06–2.14 Å
   O: 1 P at 1.49–1.57 Å, 0 to 2 Li at 1.91–2.08 Å, 1 W at 2.06–2.14 Å